# Crystal structure (calculated, machine-learned potential, ±3 kJ/mol per atom)

### Na3MnBSiO7
Space group P2_1/m (No. 11), 26 atoms in the conventional cell
Cell: a = 5.181 Å, b = 6.353 Å, c = 8.788 Å, β = 92.51 °
Na ×2; neighbours 6 O at 2.32–2.88 Å
Na ×4; neighbours 7 O at 2.24–2.82 Å
Mn ×2; neighbours 6 O at 1.88–1.93 Å
Si ×2; neighbours 4 O at 1.60–1.64 Å
B ×2; neighbours 3 O at 1.32–1.40 Å
O ×2; neighbours 1 B at 1.32 Å, 4 Na at 2.24–2.82 Å
O ×2; neighbours 1 B at 1.40 Å, 1 Mn at 1.93 Å, 3 Na at 2.32–2.56 Å
O ×2; neighbours 1 B at 1.40 Å, 1 Mn at 1.90 Å, 3 Na at 2.28–2.88 Å
O ×2; neighbours 1 Si at 1.64 Å, 1 Mn at 1.90 Å, 2 Na at 2.58 Å
O ×2; neighbours 1 Si at 1.60 Å, 1 Mn at 1.88 Å, 2 Na at 2.28 Å
O ×4; neighbours 1 Si at 1.63 Å, 1 Mn at 1.91 Å, 3 Na at 2.42–2.82 Å
Volume 144.5 Å³ per formula unit, formation energy -3049 kJ/mol

---

# Mg14MnBO16 polymorphs (±20 kJ/mol)

a) Cm, 298.6 Å³ per formula unit, energy above the lowest 1.0 kJ/mol; a = 12.003 Å, b = 11.867 Å, c = 4.193 Å, β = 90.5 °
   Mg: 6 O at 1.95–2.29 Å
   Mn: 6 O at 2.10–2.20 Å
   B: 3 O at 1.45–1.55 Å
   O: 4 to 6 Mg at 1.95–2.29 Å, 0 to 2 Mn at 2.10–2.20 Å, 0 to 1 B at 1.45–1.55 Å
b) P1, 298.2 Å³ per formula unit, energy above the lowest 0.0 kJ/mol; a = 4.192 Å, b = 8.425 Å, c = 8.443 Å, α = 89.4 °, β = 89.6 °, γ = 89.7 °
   Mg: 6 O at 1.95–2.27 Å
   Mn: 6 O at 2.02–2.32 Å
   B: 3 O at 1.45–1.57 Å
   O: 4 to 6 Mg at 1.95–2.27 Å, 0 to 2 Mn at 2.02–2.32 Å, 0 to 1 B at 1.45–1.57 Å

---

# JMnB4 (Pbam), J = Ce, Pr, Sm, Tb, Dy and Tm (±0.05 eV per atom)

{"compound": "CeMnB4", "a (Å)": "5.932", "b (Å)": "11.478", "c (Å)": "3.495", "volume per formula unit (Å³)": "59.5", "J–B distance (Å)": "2.63", "formation energy (eV per formula unit)": "-3.83"}
{"compound": "PrMnB4", "a (Å)": "6.004", "b (Å)": "11.620", "c (Å)": "3.503", "volume per formula unit (Å³)": "61.1", "J–B distance (Å)": "2.66", "formation energy (eV per formula unit)": "-3.41"}
{"compound": "SmMnB4", "a (Å)": "5.954", "b (Å)": "11.520", "c (Å)": "3.452", "volume per formula unit (Å³)": "59.2", "J–B distance (Å)": "2.63", "formation energy (eV per formula unit)": "-3.74"}
{"compound": "TbMnB4", "a (Å)": "5.907", "b (Å)": "11.423", "c (Å)": "3.412", "volume per formula unit (Å³)": "57.6", "J–B distance (Å)": "2.59", "formation energy (eV per formula unit)": "-4.03"}
{"compound": "DyMnB4", "a (Å)": "5.894", "b (Å)": "11.397", "c (Å)": "3.395", "volume per formula unit (Å³)": "57.0", "J–B distance (Å)": "2.58", "formation energy (eV per formula unit)": "-4.12"}
{"compound": "TmMnB4", "a (Å)": "5.855", "b (Å)": "11.316", "c (Å)": "3.361", "volume per formula unit (Å³)": "55.7", "J–B distance (Å)": "2.55", "formation energy (eV per formula unit)": "-4.24"}

---

# Crystal structure (±0.03 eV per atom)

### LiMn2B2O6
Space group P1 (No. 1), 66 atoms in the conventional cell
Cell: a = 8.904 Å, b = 8.924 Å, c = 11.179 Å, α = 67.58 °, β = 68.03 °, γ = 60.99 °
Li: neighbours 4 O at 1.82–2.26 Å
Mn: neighbours 5 to 6 O at 1.85–2.70 Å
B: neighbours 3 O at 1.32–1.42 Å
O: neighbours 1 B at 1.32–1.42 Å, 0 to 2 Li at 1.82–2.26 Å, 1 to 3 Mn at 1.85–2.70 Å
Volume 116.4 Å³ per formula unit, formation energy -26.17 eV per formula unit

---

# Li7Mn8B8O24 polymorphs (±7 meV/atom)

1) P1, 473.3 Å³ per formula unit, relative energy 2 meV/atom; a = 5.161 Å, b = 8.998 Å, c = 11.247 Å, α = 68.5 °, β = 77.6 °, γ = 89.3 °
   Li: 4 O at 1.85–2.15 Å
   Mn: 5 O at 1.88–2.36 Å
   B: 3 O at 1.35–1.42 Å
   O: 1 B at 1.35–1.42 Å, 0 to 2 Li at 1.85–2.15 Å, 1 to 2 Mn at 1.88–2.36 Å

2) P1, 470.7 Å³ per formula unit, relative energy 0 meV/atom; a = 5.208 Å, b = 8.904 Å, c = 11.284 Å, α = 113.0 °, β = 101.2 °, γ = 90.2 °
   Li: 4 O at 1.86–2.09 Å
   Mn: 5 O at 1.89–2.29 Å
   B: 3 O at 1.34–1.43 Å
   O: 1 B at 1.34–1.43 Å, 0 to 2 Li at 1.86–2.09 Å, 1 to 2 Mn at 1.89–2.29 Å

3) P1, 472.1 Å³ per formula unit, relative energy 0 meV/atom; a = 5.194 Å, b = 8.953 Å, c = 10.156 Å, α = 89.4 °, β = 88.5 °, γ = 89.4 °
   Li: 4 O at 1.83–2.14 Å
   Mn: 5 O at 1.87–2.30 Å
   B: 3 O at 1.34–1.42 Å
   O: 1 B at 1.34–1.42 Å, 1 to 2 Mn at 1.87–2.30 Å, 0 to 2 Li at 1.83–2.14 Å

4) P1, 470.0 Å³ per formula unit, relative energy 1 meV/atom; a = 5.190 Å, b = 8.932 Å, c = 11.261 Å, α = 67.6 °, β = 77.8 °, γ = 89.7 °
   Li: 4 O at 1.84–2.13 Å
   Mn: 5 O at 1.91–2.30 Å
   B: 3 O at 1.34–1.42 Å
   O: 1 B at 1.34–1.42 Å, 0 to 2 Li at 1.84–2.13 Å, 1 to 2 Mn at 1.91–2.30 Å

---

# Li5Mn8B8O24 polymorphs

A) P1, 463.3 Å³ per formula unit, energy above the lowest 1 meV/atom; a = 5.192 Å, b = 8.932 Å, c = 11.161 Å, α = 66.8 °, β = 77.4 °, γ = 88.6 °
   Li: 4 to 5 O at 1.83–2.44 Å
   Mn: 5 O at 1.89–2.36 Å
   B: 3 O at 1.34–1.44 Å
   O: 1 B at 1.34–1.44 Å, 0 to 2 Li at 1.83–2.44 Å, 1 to 2 Mn at 1.89–2.36 Å

B) P1, 469.6 Å³ per formula unit, energy above the lowest 0 meV/atom; a = 5.186 Å, b = 8.976 Å, c = 10.098 Å, α = 89.6 °, β = 87.6 °, γ = 89.2 °
   Li: 4 O at 1.83–2.30 Å
   Mn: 5 O at 1.89–2.32 Å
   B: 3 O at 1.34–1.42 Å
   O: 1 B at 1.34–1.42 Å, 0 to 2 Li at 1.83–2.30 Å, 1 to 2 Mn at 1.89–2.32 Å

C) P1, 468.6 Å³ per formula unit, energy above the lowest 1 meV/atom; a = 5.227 Å, b = 8.883 Å, c = 11.232 Å, α = 112.9 °, β = 101.4 °, γ = 90.5 °
   Li: 4 O at 1.86–2.22 Å
   Mn: 5 to 6 O at 1.89–2.68 Å
   B: 3 O at 1.34–1.42 Å
   O: 1 B at 1.34–1.42 Å, 0 to 2 Li at 1.86–2.22 Å, 1 to 2 Mn at 1.89–2.68 Å

D) P1, 468.3 Å³ per formula unit, energy above the lowest 4 meV/atom; a = 5.190 Å, b = 8.965 Å, c = 10.071 Å, α = 91.8 °, β = 90.6 °, γ = 90.2 °
   Li: 4 O at 1.84–2.11 Å
   Mn: 5 O at 1.88–2.34 Å
   B: 3 O at 1.33–1.42 Å
   O: 1 B at 1.33–1.42 Å, 0 to 2 Li at 1.84–2.11 Å, 1 to 2 Mn at 1.88–2.34 Å

E) P1, 464.0 Å³ per formula unit, energy above the lowest 4 meV/atom; a = 5.209 Å, b = 5.245 Å, c = 19.471 Å, α = 90.7 °, β = 91.6 °, γ = 119.2 °
   Li: 4 O at 1.83–2.16 Å
   Mn: 5 O at 1.91–2.26 Å
   B: 3 O at 1.32–1.42 Å
   O: 1 B at 1.32–1.42 Å, 0 to 2 Li at 1.83–2.16 Å, 1 to 2 Mn at 1.91–2.26 Å

F) P1, 466.2 Å³ per formula unit, energy above the lowest 2 meV/atom; a = 5.175 Å, b = 8.982 Å, c = 11.173 Å, α = 67.7 °, β = 77.0 °, γ = 89.9 °
   Li: 4 O at 1.84–2.13 Å
   Mn: 5 O at 1.90–2.31 Å
   B: 3 O at 1.34–1.42 Å
   O: 1 B at 1.34–1.42 Å, 1 to 2 Mn at 1.90–2.31 Å, 0 to 2 Li at 1.84–2.13 Å

G) P1, 466.9 Å³ per formula unit, energy above the lowest 0 meV/atom; a = 5.230 Å, b = 8.914 Å, c = 10.025 Å, α = 89.1 °, β = 87.6 °, γ = 89.4 °
   Li: 4 O at 1.85–2.07 Å
   Mn: 5 to 6 O at 1.87–2.67 Å
   B: 3 O at 1.32–1.43 Å
   O: 1 B at 1.32–1.43 Å, 1 to 2 Mn at 1.87–2.67 Å, 0 to 2 Li at 1.85–2.07 Å

H) P1, 468.4 Å³ per formula unit, energy above the lowest 9 meV/atom; a = 5.230 Å, b = 9.025 Å, c = 11.091 Å, α = 67.0 °, β = 77.4 °, γ = 89.8 °
   Li: 4 O at 1.84–2.20 Å
   Mn: 5 O at 1.88–2.28 Å
   B: 3 O at 1.33–1.44 Å
   O: 1 B at 1.33–1.44 Å, 0 to 2 Li at 1.84–2.20 Å, 1 to 2 Mn at 1.88–2.28 Å

---

# MgMn2B8O14 polymorphs (±4 kcal/mol)

A) C2/m, 196.9 Å³ per formula unit, relative energy 51.3 kcal/mol
   Mg: 4 O at 2.01 Å
   Mn: 6 O at 2.12–2.48 Å
   B: 4 O at 1.41–1.61 Å
   O: 2 to 3 B at 1.41–1.61 Å, 0 to 2 Mn at 2.12–2.48 Å, 0 to 1 Mg at 2.01 Å
B) Cm, 246.5 Å³ per formula unit, relative energy 18.2 kcal/mol
   Mg: 4 O at 2.08 Å
   Mn: 5 O at 2.17–2.37 Å
   B: 3 to 4 O at 1.34–1.51 Å
   O: 2 B at 1.34–1.51 Å, 0 to 1 Mn at 2.17–2.37 Å, 0 to 1 Mg at 2.08 Å
C) Pm, 275.4 Å³ per formula unit, relative energy 0.0 kcal/mol
   Mg: 2 O at 2.14–2.43 Å
   Mn: 7 O at 2.04–2.66 Å
   B: 3 to 4 O at 1.34–1.58 Å
   O: 2 to 3 B at 1.34–1.58 Å, 0 to 1 Mg at 2.14–2.43 Å, 0 to 2 Mn at 2.04–2.66 Å

---

# LiMn2B2O6 polymorphs (±7 kJ/mol)

a) P1, 115.9 Å³ per formula unit, energy above the lowest 9.3 kJ/mol; a = 5.190 Å, b = 5.682 Å, c = 13.031 Å, α = 98.2 °, β = 90.2 °, γ = 113.6 °
   Li: 4 O at 1.84–2.05 Å
   Mn: 5 O at 1.89–2.21 Å
   B: 3 O at 1.33–1.42 Å
   O: 1 B at 1.33–1.42 Å, 0 to 1 Li at 1.84–2.05 Å, 1 to 2 Mn at 1.89–2.21 Å
b) P1, 118.0 Å³ per formula unit, energy above the lowest 7.7 kJ/mol; a = 5.140 Å, b = 11.382 Å, c = 13.483 Å, α = 112.9 °, β = 90.5 °, γ = 101.9 °
   Li: 4 O at 1.85–2.18 Å
   Mn: 5 O at 1.86–2.30 Å
   B: 3 O at 1.32–1.44 Å
   O: 1 B at 1.32–1.44 Å, 1 to 2 Mn at 1.86–2.30 Å, 0 to 1 Li at 1.85–2.18 Å
c) P1, 116.0 Å³ per formula unit, energy above the lowest 8.7 kJ/mol; a = 5.187 Å, b = 5.696 Å, c = 17.347 Å, α = 90.0 °, β = 98.2 °, γ = 113.5 °
   Li: 4 O at 1.84–2.06 Å
   Mn: 5 O at 1.88–2.24 Å
   B: 3 O at 1.34–1.42 Å
   O: 1 B at 1.34–1.42 Å, 0 to 1 Li at 1.84–2.06 Å, 1 to 2 Mn at 1.88–2.24 Å
d) P1, 115.1 Å³ per formula unit, energy above the lowest 7.6 kJ/mol; a = 5.162 Å, b = 5.693 Å, c = 19.753 Å, α = 85.7 °, β = 84.0 °, γ = 89.0 °
   Li: 4 O at 1.83–2.05 Å
   Mn: 5 to 6 O at 1.88–2.47 Å
   B: 3 O at 1.33–1.42 Å
   O: 1 B at 1.33–1.42 Å, 1 to 3 Mn at 1.88–2.47 Å, 0 to 1 Li at 1.83–2.05 Å
e) P1, 115.9 Å³ per formula unit, energy above the lowest 0.0 kJ/mol; a = 5.708 Å, b = 9.024 Å, c = 11.968 Å, α = 76.1 °, β = 88.4 °, γ = 75.7 °
   Li: 4 O at 1.80–2.05 Å
   Mn: 5 O at 1.88–2.25 Å
   B: 3 O at 1.33–1.41 Å
   O: 1 B at 1.33–1.41 Å, 0 to 1 Li at 1.80–2.05 Å, 1 to 2 Mn at 1.88–2.25 Å
f) P1, 115.9 Å³ per formula unit, energy above the lowest 12.9 kJ/mol; a = 5.232 Å, b = 8.881 Å, c = 11.052 Å, α = 112.1 °, β = 102.0 °, γ = 90.1 °
   Li: 4 O at 1.84–2.16 Å
   Mn: 5 to 6 O at 1.88–2.67 Å
   B: 3 O at 1.32–1.43 Å
   O: 1 B at 1.32–1.43 Å, 1 to 2 Mn at 1.88–2.67 Å, 0 to 2 Li at 1.84–2.16 Å